# Crystal structures (calculated, ±0.03 eV per atom)

### Li4Ni3NbO8
Space group C2/m (No. 12), 32 atoms in the conventional cell
Cell: a = 10.147 Å, b = 5.847 Å, c = 5.887 Å, β = 125.26 °
Li ×2 at 0.5000 0.0000 0.5000; neighbours 6 O at 2.15–2.17 Å
Li ×2 at 0.5000 0.5000 0.5000; neighbours 6 O at 2.09–2.27 Å
Li ×4 at 0.2500 0.2500 0.5000; neighbours 6 O at 2.07–2.14 Å
Nb ×2 at 0.5000 0.5000 0.0000; neighbours 6 O at 1.97–2.00 Å
Ni ×2 at 0.5000 0.0000 0.0000; neighbours 6 O at 1.87–2.06 Å
Ni ×4 at 0.2500 0.7500 0.0000; neighbours 6 O at 2.02–2.08 Å
O ×4 at 0.2260 0.5000 0.2118; neighbours 3 Ni at 1.87–2.02 Å, 3 Li at 2.14–2.27 Å
O ×4 at 0.2383 0.0000 0.2371; neighbours 1 Nb at 1.97 Å, 2 Ni at 2.07 Å, 3 Li at 2.08–2.17 Å
O ×8 at 0.5009 0.2573 0.2397; neighbours 1 Nb at 2.00 Å, 2 Ni at 2.06–2.08 Å, 3 Li at 2.07–2.15 Å
Volume 142.6 Å³ per formula unit, formation energy -31.67 eV per formula unit

### Li2NiNb6O18
Space group P1 (No. 1), 54 atoms in the conventional cell
Cell: a = 7.505 Å, b = 8.770 Å, c = 10.938 Å, α = 105.45 °, β = 96.35 °, γ = 112.90 °
Li ×1 at 0.5592 0.6623 0.9440; neighbours 6 O at 1.91–2.46 Å
Li ×1 at 0.8727 0.3268 0.6132; neighbours 6 O at 1.97–2.38 Å
Li ×1 at 0.5459 0.6691 0.4480; neighbours 6 O at 1.95–2.28 Å
Li ×1 at 0.8890 0.3404 0.1199; neighbours 6 O at 1.93–2.42 Å
Nb ×1 at 0.5109 0.9800 0.9891; neighbours 6 O at 1.79–2.11 Å
Nb ×1 at 0.1799 0.3486 0.8289; neighbours 6 O at 1.80–2.17 Å
Nb ×1 at 0.6690 0.3330 0.8456; neighbours 6 O at 1.83–2.14 Å
Nb ×1 at 0.3185 0.6563 0.6551; neighbours 6 O at 1.81–2.15 Å
Nb ×1 at 0.8177 0.6577 0.6556; neighbours 6 O at 1.81–2.23 Å
Nb ×1 at 0.4927 0.0036 0.5033; neighbours 6 O at 1.81–2.18 Å
Nb ×1 at 0.1582 0.3315 0.3292; neighbours 6 O at 1.80–2.13 Å
Nb ×1 at 0.0328 0.0185 0.5066; neighbours 6 O at 1.84–2.12 Å
Nb ×1 at 0.6468 0.3372 0.3150; neighbours 6 O at 1.80–2.21 Å
Nb ×1 at 0.3305 0.6465 0.1589; neighbours 6 O at 1.84–2.20 Å
Nb ×1 at 0.8560 0.6818 0.1781; neighbours 6 O at 1.79–2.20 Å
Nb ×1 at 0.0034 0.9999 0.0068; neighbours 6 O at 1.82–2.19 Å
Ni ×1 at 0.1975 0.0008 0.8055; neighbours 6 O at 1.83–1.94 Å
Ni ×1 at 0.6956 0.9997 0.3047; neighbours 6 O at 1.84–1.96 Å
O ×1 at 0.6923 0.2112 0.9553; neighbours 2 Nb at 1.84–2.11 Å, 1 Li at 1.93 Å
O ×1 at 0.0422 0.1140 0.8511; neighbours 1 Ni at 1.83 Å, 2 Nb at 2.01–2.19 Å
O ×1 at 0.7165 0.5417 0.9682; neighbours 2 Nb at 1.83–2.20 Å, 1 Li at 1.91 Å
O ×1 at 0.7172 0.9026 0.9510; neighbours 2 Nb at 1.93–1.96 Å, 1 Li at 1.95 Å
O ×1 at 0.3761 0.2214 0.7957; neighbours 1 Ni at 1.92 Å, 2 Nb at 1.97–2.17 Å
O ×1 at 0.9675 0.3949 0.8430; neighbours 2 Nb at 1.80–2.10 Å, 1 Li at 2.38 Å
O ×1 at 0.3577 0.5451 0.7781; neighbours 2 Nb at 1.92–1.99 Å, 1 Li at 1.96 Å
O ×1 at 0.0039 0.8146 0.8324; neighbours 1 Ni at 1.83 Å, 2 Nb at 2.02–2.15 Å
O ×1 at 0.6446 0.1448 0.6655; neighbours 2 Nb at 1.81–2.14 Å, 1 Li at 2.09 Å
O ×1 at 0.0569 0.2201 0.6298; neighbours 2 Nb at 1.84–2.07 Å, 1 Li at 1.97 Å
O ×1 at 0.3722 0.8867 0.7915; neighbours 1 Ni at 1.93 Å, 2 Nb at 2.02–2.08 Å
O ×1 at 0.7076 0.4717 0.7099; neighbours 2 Nb at 1.81–2.13 Å, 1 Li at 2.25 Å
O ×1 at 0.0503 0.5729 0.6247; neighbours 2 Nb at 1.81–2.17 Å, 1 Li at 2.01 Å
O ×1 at 0.2992 0.0926 0.4944; neighbours 2 Nb at 1.88–1.90 Å
O ×1 at 0.6305 0.7413 0.6593; neighbours 2 Nb at 1.82–2.15 Å, 1 Li at 2.17 Å
O ×1 at 0.0401 0.8944 0.6267; neighbours 2 Nb at 1.93–2.23 Å, 1 Ni at 1.94 Å
O ×1 at 0.3023 0.4623 0.5018; neighbours 2 Nb at 1.86–2.00 Å, 1 Li at 2.28 Å
O ×1 at 0.6915 0.1916 0.4269; neighbours 1 Ni at 1.86 Å, 1 Li at 2.06 Å, 2 Nb at 2.08–2.18 Å
O ×1 at 0.3588 0.7920 0.5247; neighbours 2 Nb at 1.83–2.06 Å, 1 Li at 2.19 Å
O ×1 at 0.9799 0.1078 0.3501; neighbours 1 Ni at 1.91 Å, 2 Nb at 1.99–2.12 Å
O ×1 at 0.7180 0.5383 0.4622; neighbours 2 Nb at 1.88–2.00 Å, 1 Li at 2.05 Å
O ×1 at 0.7209 0.9229 0.4467; neighbours 1 Ni at 1.87 Å, 1 Li at 2.10 Å, 2 Nb at 2.11–2.18 Å
O ×1 at 0.3803 0.2446 0.2876; neighbours 2 Nb at 1.80–2.13 Å
O ×1 at 0.9647 0.4033 0.3230; neighbours 2 Nb at 1.80–2.21 Å, 1 Li at 2.09 Å
O ×1 at 0.3532 0.5397 0.2799; neighbours 2 Nb at 1.84–2.09 Å, 1 Li at 1.95 Å
O ×1 at 0.9692 0.7922 0.3494; neighbours 2 Nb at 1.79–2.10 Å
O ×1 at 0.6475 0.1092 0.1779; neighbours 1 Ni at 1.96 Å, 2 Nb at 2.00–2.16 Å, 1 Li at 2.42 Å
O ×1 at 0.4266 0.8895 0.2918; neighbours 1 Ni at 1.84 Å, 2 Nb at 2.02–2.17 Å
O ×1 at 0.0529 0.2134 0.1235; neighbours 2 Nb at 1.83–2.12 Å, 1 Li at 1.96 Å
O ×1 at 0.6928 0.4548 0.1879; neighbours 2 Nb at 1.93 Å, 1 Li at 2.17 Å
O ×1 at 0.0623 0.5892 0.1368; neighbours 2 Nb at 1.85–2.05 Å, 1 Li at 2.00 Å
O ×1 at 0.2995 0.0723 0.9837; neighbours 1 Ni at 1.85 Å, 2 Nb at 2.04–2.13 Å
O ×1 at 0.6545 0.7781 0.1839; neighbours 1 Ni at 1.92 Å, 2 Nb at 2.00–2.20 Å, 1 Li at 2.46 Å
O ×1 at 0.0165 0.8731 0.1117; neighbours 2 Nb at 1.82–2.02 Å
O ×1 at 0.3318 0.4754 0.0054; neighbours 2 Nb at 1.91–1.93 Å, 1 Li at 2.17 Å
O ×1 at 0.3634 0.7867 0.0231; neighbours 2 Nb at 1.79–2.14 Å, 1 Li at 2.26 Å
Volume 310.2 Å³ per formula unit, formation energy -68.62 eV per formula unit

### Li3Ni3NbO8
Space group C2/m (No. 12), 30 atoms in the conventional cell
Cell: a = 10.243 Å, b = 5.772 Å, c = 5.780 Å, β = 123.86 °
Li ×2 at 0.5000 0.0000 0.0000; neighbours 6 O at 2.09–2.29 Å
Li ×4 at 0.2500 0.2500 0.0000; neighbours 6 O at 2.04–2.15 Å
Nb ×2 at 0.5000 0.5000 0.5000; neighbours 6 O at 1.96–2.01 Å
Ni ×2 at 0.0000 0.5000 0.5000; neighbours 6 O at 1.88–1.90 Å
Ni ×4 at 0.2500 0.7500 0.5000; neighbours 6 O at 2.01–2.11 Å
O ×4 at 0.2690 0.5000 0.2666; neighbours 1 Nb at 1.96 Å, 3 Li at 2.04–2.29 Å, 2 Ni at 2.06 Å
O ×4 at 0.2789 0.0000 0.2903; neighbours 3 Ni at 1.88–2.01 Å, 2 Li at 2.10 Å
O ×8 at 0.0026 0.7372 0.2750; neighbours 2 Ni at 1.90–2.11 Å, 1 Nb at 2.01 Å, 2 Li at 2.09–2.15 Å
Volume 141.9 Å³ per formula unit, formation energy -28.01 eV per formula unit